## Crystal structures of LiCo2Mn2O8 (computed, ±2 kcal/mol)

a) C2/m, 125.5 Å³ per formula unit, relative energy 0.0 kcal/mol; a = 9.601 Å, b = 5.662 Å, c = 5.624 Å, β = 124.8 °
   Li (0.000, 0.500, 0.000): 6 O at 2.06–2.09 Å
   Mn (0.000, 0.000, 0.500): 6 O at 1.89–1.91 Å, 2 Mn at 2.81 Å
   Mn (0.000, 0.000, 0.000): 6 O at 1.90 Å, 2 Mn at 2.81 Å
   Co (0.250, 0.750, 0.500): 6 O at 1.88–1.89 Å
   O (0.261, 0.500, 0.728): 2 Co at 1.88 Å, 1 Mn at 1.90 Å
   O (0.490, 0.274, 0.741): 1 Co at 1.89 Å, 2 Mn at 1.90 Å, 1 Li at 2.09 Å
   O (0.240, 0.000, 0.713): 2 Co at 1.89 Å, 1 Mn at 1.89 Å, 1 Li at 2.06 Å

b) C2/m, 125.5 Å³ per formula unit, relative energy 2.1 kcal/mol; a = 9.560 Å, b = 5.699 Å, c = 5.560 Å, β = 124.1 °
   Li (0.500, 0.000, 0.000): 6 O at 2.06–2.09 Å
   Mn (0.250, 0.250, 0.500): 6 O at 1.89–1.91 Å
   Co (0.500, 0.500, 0.000): 6 O at 1.88 Å
   Co (0.500, 0.500, 0.500): 6 O at 1.90 Å
   O (0.512, 0.276, 0.259): 2 Co at 1.88–1.90 Å, 1 Mn at 1.89 Å, 1 Li at 2.09 Å
   O (0.763, 0.000, 0.741): 1 Co at 1.88 Å, 2 Mn at 1.91 Å
   O (0.758, 0.000, 0.284): 2 Mn at 1.89 Å, 1 Co at 1.92 Å, 1 Li at 2.06 Å

* * *

## Crystal structures of MgCoMnO4 (±5 kJ/mol)

a) P1, 72.8 Å³ per formula unit, energy above the lowest 156.1 kJ/mol; a = 2.875 Å, b = 5.121 Å, c = 5.155 Å, α = 73.8 °, β = 88.4 °, γ = 87.7 °
   Mg (0.469, 0.299, 0.291): 4 O at 1.94–1.96 Å
   Mn (0.508, 0.968, 0.967): 6 O at 1.88–1.99 Å
   Co (0.965, 0.582, 0.586): 5 O at 1.95–2.13 Å
   O (0.506, 0.682, 0.287): 1 Mn at 1.88 Å, 1 Mg at 1.96 Å, 2 Co at 2.00–2.13 Å
   O (0.028, 0.815, 0.822): 2 Mn at 1.89 Å, 1 Co at 1.95 Å
   O (0.989, 0.141, 0.130): 2 Mg at 1.94 Å, 2 Mn at 1.99 Å
   O (0.498, 0.284, 0.674): 1 Mn at 1.88 Å, 1 Mg at 1.96 Å, 2 Co at 2.02–2.08 Å
b) P-1, 69.0 Å³ per formula unit, energy above the lowest 0.0 kJ/mol; a = 2.919 Å, b = 4.906 Å, c = 5.024 Å, α = 105.8 °, β = 91.4 °, γ = 93.7 °
   Mg (0.500, 0.500, 0.000): 6 O at 2.08–2.09 Å
   Mn (0.500, 0.000, 0.500): 6 O at 1.92–2.26 Å
   Co (0.000, 0.500, 0.500): 6 O at 1.90–1.93 Å
   O (0.958, 0.261, 0.742): 1 Co at 1.90 Å, 2 Mn at 1.94–2.26 Å, 2 Mg at 2.08–2.09 Å
   O (0.529, 0.719, 0.699): 2 Co at 1.91 Å, 1 Mn at 1.92 Å, 1 Mg at 2.08 Å
c) P2/m, 78.8 Å³ per formula unit, energy above the lowest 141.0 kJ/mol; a = 5.071 Å, b = 2.789 Å, c = 5.639 Å, β = 98.9 °
   Mg (0.500, 0.500, 0.000): 6 O at 2.01–2.07 Å
   Mn (0.500, 0.000, 0.500): 4 O at 1.88 Å, 2 Mn at 2.79 Å
   Co (0.000, 0.500, 0.000): 6 O at 1.91–2.24 Å
   O (0.794, 0.000, 0.114): 2 Co at 1.91 Å, 2 Mg at 2.07 Å
   O (0.340, 0.500, 0.304): 2 Mn at 1.88 Å, 1 Mg at 2.01 Å, 1 Co at 2.24 Å

* * *

## Crystal structures of Co2MnO6 (±1.4 kcal/mol)

a) Cmce, 91.3 Å³ per formula unit, energy above the lowest 1.2 kcal/mol
   Mn: 6 O at 1.89 Å
   Co: 6 O at 1.87 Å
   O: 2 Co at 1.87 Å, 1 Mn at 1.89 Å
   O: 2 Co at 1.87 Å, 1 Mn at 1.89 Å
b) C2/m, 90.3 Å³ per formula unit, energy above the lowest 0.0 kcal/mol
   Mn: 6 O at 1.89 Å
   Co: 6 O at 1.86–1.88 Å
   O: 2 Co at 1.88 Å, 1 Mn at 1.90 Å
   O: 1 Co at 1.88 Å, 2 Mn at 1.89 Å
   O: 3 Co at 1.86 Å